Relaxed crystal structures (computed, ±0.07 eV/atom)

### CeThB12
Space group P4/mmm (No. 123), 14 atoms in the conventional cell
Cell: a = 4.107 Å, c = 8.218 Å
Ce ×1 at 0.0000 0.0000 0.0000; neighbours 24 B at 3.02 Å, 4 Ce at 4.11 Å, 2 Th at 4.11 Å
Th ×1 at 0.0000 0.0000 0.5000; neighbours 24 B at 3.01 Å, 4 Th at 4.11 Å, 2 Ce at 4.11 Å
B ×8 at 0.1983 0.5000 0.2507; neighbours 5 B at 1.63–1.75 Å, 2 Th at 3.01 Å, 2 Ce at 3.02 Å
B ×2 at 0.5000 0.5000 0.4014; neighbours 5 B at 1.62–1.75 Å, 4 Th at 3.01 Å
B ×2 at 0.5000 0.5000 0.9003; neighbours 5 B at 1.64–1.75 Å, 4 Ce at 3.02 Å
Volume 138.6 Å³ per formula unit, formation energy -0.509 eV/atom
Same arrangement of atoms: LaEuB12, BaLaB12, LaSmB12, LaCeB12

---

### CeUB8
Space group Cmmm (No. 65), 40 atoms in the conventional cell
Cell: a = 10.025 Å, b = 10.104 Å, c = 4.023 Å
Ce ×4 at 0.3135 0.0000 0.5000; neighbours 18 B at 2.73–3.03 Å, 4 U at 3.67 Å, 3 Ce at 3.74–4.02 Å
U ×4 at 0.0000 0.8127 0.5000; neighbours 18 B at 2.71–3.03 Å, 4 Ce at 3.67 Å, 3 U at 3.78–4.02 Å
B ×8 at 0.2500 0.7500 0.2987; neighbours 5 B at 1.62–1.76 Å, 2 U at 2.71 Å, 2 Ce at 2.73 Å
B ×8 at 0.8587 0.3179 0.0000; neighbours 5 B at 1.70–1.84 Å, 2 Ce at 2.76 Å, 2 U at 2.79 Å
B ×8 at 0.8205 0.8569 0.0000; neighbours 5 B at 1.72–1.84 Å, 2 U at 2.74 Å, 2 Ce at 2.82 Å
B ×4 at 0.0873 0.0000 0.0000; neighbours 3 B at 1.72–1.75 Å, 4 U at 2.90 Å, 2 Ce at 3.03 Å
B ×4 at 0.0000 0.5883 0.0000; neighbours 3 B at 1.70–1.78 Å, 4 Ce at 2.89 Å, 2 U at 3.03 Å
Volume 101.9 Å³ per formula unit, formation energy -0.600 eV/atom

---

### BCl2
Space group Pbca (No. 61), 24 atoms in the conventional cell
Cell: a = 6.190 Å, b = 7.622 Å, c = 11.846 Å
B ×8 at 0.8846 0.5571 0.5146; neighbours 1 B at 1.71 Å, 2 Cl at 1.74 Å
Cl ×8 at 0.2678 0.5513 0.8522; neighbours 1 B at 1.74 Å
Cl ×8 at 0.7603 0.6811 0.4085; neighbours 1 B at 1.75 Å
Volume 69.9 Å³ per formula unit, formation energy -0.915 eV/atom

---

### Cr3B7ClO13
Space group F-43c (No. 219), 192 atoms in the conventional cell
Cell: a = 12.069 Å
Cr ×24 at 0.5000 0.2500 0.2500; neighbours 4 O at 2.05 Å
B ×24 at 0.7500 0.0000 0.0000; neighbours 4 O at 1.46 Å
B ×32 at 0.9203 0.0797 0.9203; neighbours 4 O at 1.43–1.67 Å
Cl ×8 at 0.7500 0.2500 0.7500
O ×96 at 0.8203 0.0188 0.9032; neighbours 2 B at 1.43–1.46 Å, 1 Cr at 2.05 Å
O ×8 at 0.0000 0.0000 0.0000; neighbours 4 B at 1.67 Å
Volume 219.8 Å³ per formula unit, formation energy -2.542 eV/atom

---

### Cs3H12B12Cl
Space group R-3m (No. 166), 84 atoms in the conventional cell
Cell: a = 10.203 Å, c = 11.608 Å
Cs ×9 at 0.1667 0.3333 0.3333; neighbours 10 H at 3.02–3.31 Å, 2 Cl at 3.52 Å, 10 B at 3.62–3.78 Å
B ×18 at 0.4791 0.2396 0.3608; neighbours 1 H at 1.20 Å, 5 B at 1.77 Å, 3 Cs at 3.77 Å
B ×18 at 0.9421 0.0579 0.1155; neighbours 1 H at 1.19 Å, 5 B at 1.77 Å, 2 Cs at 3.62 Å
H ×18 at 0.1732 0.8268 0.6184; neighbours 1 B at 1.20 Å, 3 Cs at 3.06–3.31 Å
H ×18 at 0.0992 0.9008 0.8033; neighbours 1 B at 1.19 Å, 2 Cs at 3.02 Å
Cl ×3 at 0.0000 0.0000 0.5000; neighbours 6 Cs at 3.52 Å
Volume 348.8 Å³ per formula unit, formation energy -0.546 eV/atom
Same arrangement of atoms: Cs3H12B12I, Cs3H12B12Br

---

### Cs3Zr7BCl20
Space group R-3c (No. 167), 186 atoms in the conventional cell
Cell: a = 12.638 Å, c = 34.425 Å
Cs ×18 at 0.0000 0.5000 0.0000; neighbours 12 Cl at 3.49–3.80 Å
Zr ×36 at 0.6595 0.1819 0.7946; neighbours 1 B at 2.30 Å, 5 Cl at 2.53–2.72 Å
Zr ×6 at 0.3333 0.6667 0.9167; neighbours 5 Cl at 2.36–2.45 Å
B ×6 at 0.0000 0.0000 0.0000; neighbours 6 Zr at 2.30 Å
Cl ×36 at 0.6605 0.8406 0.6669; neighbours 2 Zr at 2.55 Å, 2 Cs at 3.57–3.80 Å
Cl ×36 at 0.6594 0.1673 0.9183; neighbours 2 Zr at 2.53 Å, 1 Cs at 3.49 Å
Cl ×12 at 0.0000 0.0000 0.8211; neighbours 1 Zr at 2.45 Å, 3 Cs at 3.67 Å
Cl ×18 at 0.6818 0.6667 0.9167; neighbours 2 Zr at 2.72 Å, 2 Cs at 3.62 Å
Cl ×18 at 0.5203 0.8536 0.9167; neighbours 1 Zr at 2.36 Å, 2 Cs at 3.49 Å
Volume 793.6 Å³ per formula unit, formation energy -2.145 eV/atom

---

### LiCu2H8B2Cl2O8
Space group P-4 (No. 81), 23 atoms in the conventional cell
Cell: a = 6.554 Å, c = 4.860 Å
Li ×1 at 0.0000 0.0000 0.5000; neighbours 4 O at 1.96 Å
Cu ×2 at 0.0000 0.5000 0.8405; neighbours 4 O at 2.12–2.23 Å, 2 Cl at 2.43 Å
B ×1 at 0.5000 0.5000 0.0000; neighbours 4 O at 1.48 Å
B ×1 at 0.0000 0.0000 0.0000; neighbours 4 O at 1.47 Å
H ×4 at 0.6479 0.6588 0.7075; neighbours 1 O at 0.97 Å
H ×4 at 0.1750 0.2174 0.1775; neighbours 1 O at 0.97 Å
Cl ×2 at 0.0000 0.5000 0.3402; neighbours 2 Cu at 2.43 Å
O ×4 at 0.0701 0.8331 0.8221; neighbours 1 H at 0.97 Å, 1 B at 1.47 Å, 1 Li at 1.96 Å, 1 Cu at 2.23 Å
O ×4 at 0.5465 0.3201 0.1713; neighbours 1 H at 0.97 Å, 1 B at 1.48 Å, 1 Cu at 2.12 Å
Volume 208.8 Å³ per formula unit, formation energy -1.443 eV/atom

---

### CuBClO4
Space group P-1 (No. 2), 14 atoms in the conventional cell
Cell: a = 5.453 Å, b = 5.465 Å, c = 6.495 Å, α = 83.36 °, β = 73.66 °, γ = 85.62 °
Cu ×2 at 0.8526 0.7170 0.8728; neighbours 5 O at 1.92–2.42 Å
B ×2 at 0.2587 0.7671 0.0074; neighbours 4 O at 1.37–1.51 Å
Cl ×2 at 0.7386 0.3336 0.5600; neighbours 1 O at 1.69 Å
O ×2 at 0.7329 0.4139 0.8049; neighbours 1 B at 1.49 Å, 1 Cl at 1.69 Å, 1 Cu at 1.97 Å
O ×2 at 0.9484 0.0403 0.9080; neighbours 1 O at 1.47 Å, 1 B at 1.51 Å, 1 Cu at 1.94 Å
O ×2 at 0.4968 0.0953 0.0746; neighbours 1 O at 1.49 Å, 1 B at 1.51 Å, 1 Cu at 2.05 Å
O ×2 at 0.7949 0.3652 0.1410; neighbours 1 B at 1.37 Å, 2 Cu at 1.92–2.42 Å
Volume 92.2 Å³ per formula unit, formation energy -0.931 eV/atom


Relaxed crystal structure (±0.03 eV per atom)

### Dy4BClO7
Space group P2_1/c (No. 14), 52 atoms in the conventional cell
Cell: a = 8.571 Å, b = 8.016 Å, c = 12.225 Å, β = 120.43 °
Dy ×4 at 0.2020 0.6253 0.2202; neighbours 6 O at 2.22–2.35 Å, 1 Cl at 3.08 Å
Dy ×4 at 0.5787 0.6180 0.9105; neighbours 7 O at 2.25–3.21 Å, 1 Cl at 2.93 Å
Dy ×4 at 0.4269 0.6392 0.5789; neighbours 7 O at 2.25–2.67 Å, 1 Cl at 3.28 Å
Dy ×4 at 0.8195 0.6138 0.2810; neighbours 5 O at 2.20–2.34 Å, 2 Cl at 2.86–3.20 Å
B ×4 at 0.1313 0.8683 0.4132; neighbours 3 O at 1.36 Å
Cl ×4 at 0.8857 0.8492 0.0338; neighbours 5 Dy at 2.86–3.28 Å
O ×4 at 0.4619 0.6222 0.4035; neighbours 4 Dy at 2.22–2.31 Å
O ×4 at 0.6911 0.6377 0.7749; neighbours 4 Dy at 2.26–2.32 Å
O ×4 at 0.3210 0.6177 0.7175; neighbours 4 Dy at 2.22–2.31 Å
O ×4 at 0.5734 0.6214 0.0925; neighbours 4 Dy at 2.20–2.31 Å
O ×4 at 0.2252 0.8892 0.5425; neighbours 1 B at 1.37 Å, 3 Dy at 2.28–2.53 Å
O ×4 at 0.0638 0.0016 0.3336; neighbours 1 B at 1.36 Å, 3 Dy at 2.26–3.21 Å
O ×4 at 0.1173 0.7096 0.3672; neighbours 1 B at 1.37 Å, 3 Dy at 2.34–2.67 Å
Volume 181.0 Å³ per formula unit, formation energy -47.09 eV per formula unit